Li2GeF6 polymorphs (computed, ±1.4 kcal/mol)

a) P321, 90.7 Å³ per formula unit, relative energy 0.8 kcal/mol; a = 8.321 Å, c = 4.540 Å
   Li (0.702, 0.000, 0.000): 6 F at 1.93–2.10 Å
   Li (0.633, 0.633, 0.500): 6 F at 1.96–2.14 Å
   Ge (0.667, 0.333, 0.010): 6 F at 1.79 Å
   Ge (0.000, 0.000, 0.500): 6 F at 1.78 Å
   F (0.097, 0.205, 0.721): 1 Ge at 1.78 Å, 2 Li at 1.93–2.14 Å
   F (0.462, 0.224, 0.788): 1 Ge at 1.79 Å, 2 Li at 2.00–2.08 Å
   F (0.421, 0.550, 0.767): 1 Ge at 1.79 Å, 2 Li at 1.96–2.10 Å

b) P4_2/mnm, 89.3 Å³ per formula unit, relative energy 0.0 kcal/mol; a = 4.530 Å, c = 8.704 Å
   Li (0.000, 0.000, 0.339): 6 F at 1.99–2.04 Å
   Ge (0.000, 0.000, 0.000): 6 F at 1.79 Å
   F (0.220, 0.780, 0.500): 1 Ge at 1.79 Å, 2 Li at 1.99 Å
   F (0.690, 0.690, 0.650): 1 Ge at 1.79 Å, 2 Li at 1.99–2.04 Å

Li2H2SeO5 polymorphs (±7 meV/atom)

a) P2_1, 117.5 Å³ per formula unit, relative energy 17 meV/atom
   Li: 4 O at 1.93–1.99 Å
   H: 1 O at 0.97 Å
   Se: 4 O at 1.63 Å
   O: 0 to 1 Se at 1.63 Å, 1 to 2 Li at 1.93–1.99 Å, 0 to 2 H at 0.97 Å
b) P2_1, 110.1 Å³ per formula unit, relative energy 4 meV/atom
   Li: 4 O at 1.90–1.97 Å
   H: 1 O at 0.97 Å
   Se: 4 O at 1.62 Å
   O: 0 to 1 Se at 1.62 Å, 1 to 2 Li at 1.90–1.97 Å, 0 to 2 H at 0.97 Å
c) P2_1, 110.1 Å³ per formula unit, relative energy 0 meV/atom
   Li: 4 O at 1.91–1.98 Å
   H: 1 O at 0.97 Å
   Se: 4 O at 1.63 Å
   O: 0 to 1 Se at 1.63 Å, 1 to 2 Li at 1.91–1.98 Å, 0 to 2 H at 0.97 Å

Li2HN polymorphs (±3 kJ/mol)

a) P4_2/m, 30.7 Å³ per formula unit, relative energy 11.5 kJ/mol; a = 4.841 Å, c = 5.246 Å
   Li: 4 N at 2.03–2.29 Å
   H: 1 N at 1.03 Å
   N: 1 H at 1.03 Å, 8 Li at 2.03–2.29 Å
b) Pnma, 32.9 Å³ per formula unit, relative energy 0.0 kJ/mol; a = 7.634 Å, b = 3.565 Å, c = 4.829 Å
   Li: 3 to 4 N at 1.88–2.26 Å
   H: 1 N at 1.03 Å
   N: 1 H at 1.03 Å, 7 Li at 1.88–2.26 Å
c) Imma, 30.8 Å³ per formula unit, relative energy 2.1 kJ/mol; a = 7.017 Å, b = 7.045 Å, c = 9.964 Å
   Li: 4 to 6 N at 1.94–2.40 Å
   H: 1 N at 1.03 Å
   N: 1 H at 1.03 Å, 8 to 9 Li at 1.94–2.40 Å
d) Imm2, 31.4 Å³ per formula unit, relative energy 23.2 kJ/mol; a = 3.530 Å, b = 5.425 Å, c = 3.278 Å
   Li: 4 N at 2.11–2.42 Å
   H: 1 N at 1.02 Å
   N: 1 H at 1.02 Å, 8 Li at 2.11–2.42 Å
e) R3m, 32.7 Å³ per formula unit, relative energy 33.1 kJ/mol; a = 3.559 Å, c = 8.953 Å
   Li: 3 to 4 N at 2.05–2.26 Å
   H: 1 N at 1.02 Å
   N: 1 H at 1.02 Å, 7 Li at 2.05–2.26 Å